Crystal structures (calculated, ±0.05 eV/atom)

### Zn2SnNb2O8
Space group P-1 (No. 2), 26 atoms in the conventional cell
Cell: a = 5.225 Å, b = 5.935 Å, c = 11.340 Å, α = 79.55 °, β = 88.42 °, γ = 89.51 °
Nb ×2 at 0.2325 0.3335 0.7289
Nb ×2 at 0.2757 0.9867 0.2714
Zn ×2 at 0.2659 0.4203 0.4468
Zn ×2 at 0.2360 0.8858 0.5485
Sn ×2 at 0.2314 0.7541 0.9342
O ×2 at 0.5423 0.2403 0.8079
O ×2 at 0.9404 0.9723 0.1916
O ×2 at 0.1121 0.5224 0.8269
O ×2 at 0.4186 0.2254 0.1680
O ×2 at 0.9299 0.3098 0.6241
O ×2 at 0.5625 0.8942 0.3849
O ×2 at 0.8652 0.8600 0.5978
O ×2 at 0.6391 0.4315 0.4047
Volume 172.8 Å³ per formula unit, formation energy -2.293 eV/atom

### Ru3Ir
Space group P6_3/mmc (No. 194), 8 atoms in the conventional cell
Cell: a = 5.407 Å, c = 4.285 Å
Ir ×2 at 0.3333 0.6667 0.7500
Ru ×6 at 0.1661 0.3322 0.2500
Volume 54.2 Å³ per formula unit, formation energy -0.058 eV/atom

### Li8Sb2S
Space group C2/c (No. 15), 44 atoms in the conventional cell
Cell: a = 13.240 Å, b = 8.049 Å, c = 9.227 Å, β = 122.08 °
Li ×8 at 0.3581 0.7573 0.2475
Li ×8 at 0.3177 0.1037 0.1125
Li ×8 at 0.8922 0.6210 0.4447
Li ×8 at 0.9352 0.0353 0.5773
Sb ×8 at 0.8206 0.9215 0.2491
S ×4 at 0.0000 0.5621 0.7500
Volume 208.3 Å³ per formula unit, formation energy -0.878 eV/atom

### PtCN2
Space group P2/m (No. 10), 4 atoms in the conventional cell
Cell: a = 3.032 Å, b = 3.122 Å, c = 5.042 Å, β = 97.86 °
Pt ×1 at 0.5000 0.0000 0.5000
C ×1 at 0.5000 0.5000 0.0000
N ×2 at 0.5720 0.5000 0.7669
Volume 47.3 Å³ per formula unit, formation energy 0.661 eV/atom

### K2MnV14O40
Space group P-1 (No. 2), 57 atoms in the conventional cell
Cell: a = 9.443 Å, b = 9.484 Å, c = 10.935 Å, α = 104.66 °, β = 112.24 °, γ = 103.22 °
K ×1 at 0.5000 0.5000 0.0000
K ×1 at 0.5000 0.0000 0.5000
Mn ×1 at 0.0000 0.5000 0.5000
V ×2 at 0.8943 0.8402 0.7559
V ×2 at 0.6189 0.3096 0.3009
V ×2 at 0.0018 0.3062 0.6989
V ×2 at 0.7537 0.6730 0.4292
V ×2 at 0.1408 0.6698 0.8291
V ×2 at 0.1373 0.8642 0.6278
V ×2 at 0.7565 0.4774 0.6281
O ×2 at 0.6397 0.4860 0.4438
O ×2 at 0.2694 0.8017 0.7719
O ×2 at 0.9577 0.4850 0.7724
O ×2 at 0.9531 0.8038 0.4434
O ×2 at 0.1646 0.5009 0.6693
O ×2 at 0.8405 0.3370 0.5014
O ×2 at 0.8533 0.9640 0.8491
O ×2 at 0.7458 0.8064 0.5641
O ×2 at 0.0629 0.8022 0.8913
O ×2 at 0.0613 0.9629 0.7279
O ×2 at 0.7484 0.6453 0.7277
O ×2 at 0.6212 0.6634 0.2806
O ×2 at 0.2802 0.6602 0.9633
O ×2 at 0.2763 0.9895 0.6208
O ×2 at 0.6269 0.3304 0.6215
O ×2 at 0.9531 0.6470 0.6092
O ×2 at 0.4931 0.1639 0.3153
O ×2 at 0.8515 0.1668 0.6903
O ×2 at 0.8477 0.6852 0.1536
O ×2 at 0.5180 0.6880 0.8449
Volume 817.4 Å³ per formula unit, formation energy -2.107 eV/atom

### LiNdS2O8
Space group P-4n2 (No. 118), 24 atoms in the conventional cell
Cell: a = 7.594 Å, c = 6.097 Å
Li ×2 at 0.0000 0.5000 0.7500
Nd ×2 at 0.0000 0.5000 0.2500
S ×4 at 0.2203 0.2797 0.7500
O ×8 at 0.1772 0.4077 0.9277
O ×8 at 0.2014 0.0991 0.8297
Volume 175.8 Å³ per formula unit, formation energy -2.182 eV/atom

### InTi5S8
Space group Cm (No. 8), 28 atoms in the conventional cell
Cell: a = 17.739 Å, b = 3.396 Å, c = 8.700 Å, β = 103.92 °
Ti ×2 at 0.2938 0.5000 0.1516; neighbours 6 S at 2.38–2.51 Å
Ti ×2 at 0.2081 0.0000 0.8518; neighbours 6 S at 2.38–2.51 Å
Ti ×2 at 0.0008 0.5000 0.5018; neighbours 6 S at 2.43–2.45 Å
Ti ×2 at 0.1571 0.0000 0.4913; neighbours 6 S at 2.39–2.52 Å
Ti ×2 at 0.3447 0.5000 0.5123; neighbours 6 S at 2.39–2.52 Å
In ×2 at 0.0020 0.0000 0.0021; neighbours 10 S at 3.28–3.43 Å
S ×2 at 0.2607 0.0000 0.3383; neighbours 5 Ti at 2.51 Å
S ×2 at 0.2410 0.5000 0.6651; neighbours 5 Ti at 2.51 Å
S ×2 at 0.4265 0.5000 0.3299; neighbours 4 Ti at 2.39–2.49 Å, 1 In at 3.43 Å
S ×2 at 0.0752 0.0000 0.6736; neighbours 4 Ti at 2.39–2.49 Å, 1 In at 3.41 Å
S ×2 at 0.0870 0.5000 0.3194; neighbours 3 Ti at 2.40–2.45 Å, 2 In at 3.28 Å
S ×2 at 0.4147 0.0000 0.6842; neighbours 3 Ti at 2.40–2.45 Å, 2 In at 3.30 Å
S ×2 at 0.1623 0.5000 0.0036; neighbours 3 Ti at 2.38–2.41 Å, 2 In at 3.31 Å
S ×2 at 0.3395 0.0000 0.9999; neighbours 3 Ti at 2.38–2.41 Å, 2 In at 3.34 Å
Volume 254.4 Å³ per formula unit, formation energy -1.457 eV/atom

---

### Ir9In5B4
Space group P-62m (No. 189), 18 atoms in the conventional cell
Cell: a = 5.567 Å, c = 10.294 Å
In ×1 at 0.0000 0.0000 0.5000; neighbours 6 Ir at 2.67–2.90 Å, 2 In at 3.28 Å
In ×2 at 0.6667 0.3333 0.0000; neighbours 6 Ir at 2.80 Å, 3 In at 3.21 Å
In ×2 at 0.0000 0.0000 0.1810; neighbours 6 Ir at 2.70–2.93 Å, 1 In at 3.28 Å
B ×4 at 0.6667 0.3333 0.6473; neighbours 6 Ir at 2.10–2.21 Å
Ir ×6 at 0.0000 0.4791 0.7778; neighbours 2 B at 2.10 Å, 4 In at 2.70–2.93 Å, 5 Ir at 2.79–2.86 Å
Ir ×3 at 0.0000 0.4793 0.5000; neighbours 4 B at 2.21 Å, 2 In at 2.67–2.90 Å, 6 Ir at 2.79–2.86 Å
Volume 276.2 Å³ per formula unit, formation energy -0.201 eV/atom